Crystal structures (computed, machine-learned potential, ±5 kJ/mol per atom)

LiCr2O4
Space group Cc (No. 9), 56 atoms in the conventional cell
Cell: a = 5.724 Å, b = 9.933 Å, c = 9.304 Å, β = 90.62 °
Li ×4 at 0.9978 0.6649 0.8943; neighbours 4 O at 1.91–1.95 Å
Li ×4 at 0.0003 0.9999 0.9967; neighbours 4 O at 1.72–1.94 Å
Cr ×4 at 0.2432 0.5857 0.2151; neighbours 6 O at 1.92–2.00 Å
Cr ×4 at 0.0029 0.6693 0.4831; neighbours 6 O at 1.97–2.06 Å
Cr ×4 at 0.9989 0.8322 0.2102; neighbours 6 O at 1.87–1.95 Å
Cr ×4 at 0.7522 0.5851 0.2111; neighbours 6 O at 1.87–1.95 Å
O ×4 at 0.2575 0.5867 0.6042; neighbours 3 Cr at 1.87–2.01 Å, 1 Li at 1.92 Å
O ×4 at 0.2171 0.7438 0.3393; neighbours 1 Li at 1.91 Å, 3 Cr at 1.93–1.97 Å
O ×4 at 0.9965 0.6676 0.1014; neighbours 3 Cr at 1.92 Å, 1 Li at 1.93 Å
O ×4 at 0.5021 0.5001 0.3122; neighbours 1 Li at 1.72 Å, 3 Cr at 1.92 Å
O ×4 at 0.0079 0.8363 0.6048; neighbours 3 Cr at 1.87–2.01 Å, 1 Li at 1.91 Å
O ×4 at 0.9941 0.5213 0.3406; neighbours 1 Li at 1.92 Å, 3 Cr at 1.93–1.98 Å
O ×4 at 0.7803 0.7413 0.3366; neighbours 1 Li at 1.95 Å, 3 Cr at 1.95–1.99 Å
O ×4 at 0.7487 0.5836 0.6078; neighbours 3 Cr at 1.92–2.06 Å, 1 Li at 1.94 Å
Volume 66.1 Å³ per formula unit, formation energy -1503 kJ/mol

Er18Ti14O55
Space group Cm (No. 8), 174 atoms in the conventional cell
Cell: a = 12.430 Å, b = 7.126 Å, c = 23.571 Å, β = 99.62 °
Er: neighbours 7 to 8 O at 2.09–3.19 Å
Ti: neighbours 6 O at 1.85–2.15 Å
O: neighbours 0 to 2 Ti at 1.85–2.15 Å, 1 to 4 Er at 2.09–3.19 Å
Volume 1029.2 Å³ per formula unit, formation energy -30595 kJ/mol

CoRe3H15N5O15
Space group P2_1/c (No. 14), 156 atoms in the conventional cell
Cell: a = 7.973 Å, b = 12.168 Å, c = 19.028 Å, β = 114.75 °
Co ×4 at 0.5105 0.2364 0.6331; neighbours 1 O at 1.65 Å, 5 N at 1.94–2.01 Å
Re ×4 at 0.8166 0.3739 0.9294; neighbours 4 O at 1.73 Å
Re ×4 at 0.2042 0.3438 0.8308; neighbours 4 O at 1.73 Å
Re ×4 at 0.9739 0.0360 0.8851; neighbours 4 O at 1.72–1.74 Å
H ×4 at 0.3100 0.1298 0.5144; neighbours 1 N at 1.02 Å
H ×4 at 0.4906 0.0558 0.5738; neighbours 1 N at 1.02 Å
H ×4 at 0.5196 0.1469 0.5163; neighbours 1 N at 1.02 Å
H ×4 at 0.7878 0.1707 0.6148; neighbours 1 N at 1.02 Å
H ×4 at 0.8424 0.1944 0.7076; neighbours 1 N at 1.02 Å
H ×4 at 0.8271 0.2981 0.6477; neighbours 1 N at 1.02 Å
H ×4 at 0.4610 0.4069 0.6958; neighbours 1 N at 1.02 Å
H ×4 at 0.6858 0.3956 0.7184; neighbours 1 N at 1.02 Å
H ×4 at 0.5929 0.3183 0.7628; neighbours 1 N at 1.02 Å
H ×4 at 0.2321 0.2764 0.6568; neighbours 1 N at 1.02 Å
H ×4 at 0.2010 0.1637 0.6036; neighbours 1 N at 1.02 Å
H ×4 at 0.1728 0.2864 0.5615; neighbours 1 N at 1.02 Å
H ×4 at 0.5927 0.3926 0.5619; neighbours 1 N at 1.02 Å
H ×4 at 0.3871 0.4153 0.5617; neighbours 1 N at 1.02 Å
H ×4 at 0.4068 0.3283 0.4997; neighbours 1 N at 1.02 Å
N ×4 at 0.4486 0.1312 0.5491; neighbours 3 H at 1.02 Å, 1 Co at 1.94 Å
N ×4 at 0.7716 0.2243 0.6528; neighbours 3 H at 1.02 Å, 1 Co at 1.96 Å
N ×4 at 0.5689 0.3532 0.7105; neighbours 3 H at 1.02 Å, 1 Co at 1.96 Å
N ×4 at 0.2478 0.2428 0.6106; neighbours 3 H at 1.02 Å, 1 Co at 1.96 Å
N ×4 at 0.4712 0.3565 0.5554; neighbours 3 H at 1.02 Å, 1 Co at 2.01 Å
O ×4 at 0.7204 0.2651 0.8673; neighbours 1 Re at 1.73 Å
O ×4 at 0.7495 0.3653 0.0051; neighbours 1 Re at 1.74 Å
O ×4 at 0.0552 0.3725 0.9668; neighbours 1 Re at 1.73 Å
O ×4 at 0.7346 0.4949 0.8791; neighbours 1 Re at 1.73 Å
O ×4 at 0.9674 0.3584 0.7952; neighbours 1 Re at 1.73 Å
O ×4 at 0.2600 0.3105 0.7547; neighbours 1 Re at 1.73 Å
O ×4 at 0.3090 0.4665 0.8714; neighbours 1 Re at 1.73 Å
O ×4 at 0.2862 0.2426 0.9009; neighbours 1 Re at 1.73 Å
O ×4 at 0.0549 0.1191 0.9660; neighbours 1 Re at 1.73 Å
O ×4 at 0.9414 0.1097 0.8030; neighbours 1 Re at 1.72 Å
O ×4 at 0.7660 0.9772 0.8736; neighbours 1 Re at 1.73 Å
O ×4 at 0.1362 0.9335 0.8971; neighbours 1 Re at 1.74 Å
O ×4 at 0.5401 0.1407 0.6989; neighbours 1 Co at 1.65 Å
O ×4 at 0.8409 0.5680 0.7710
O ×4 at 0.5230 0.1080 0.8903
Volume 419.1 Å³ per formula unit, formation energy -2631 kJ/mol

Sr2CeBiO6
Space group P-1 (No. 2), 20 atoms in the conventional cell
Cell: a = 5.949 Å, b = 6.128 Å, c = 8.495 Å, α = 89.76 °, β = 89.70 °, γ = 89.95 °
Sr ×2 at 0.5172 0.5515 0.2523; neighbours 8 O at 2.44–3.12 Å
Sr ×2 at 0.9881 0.0493 0.2524; neighbours 8 O at 2.46–3.08 Å
Ce ×1 at 0.5000 0.0000 0.0000; neighbours 6 O at 2.11–2.31 Å
Ce ×1 at 0.0000 0.5000 0.5000; neighbours 6 O at 2.17–2.37 Å
Bi ×1 at 0.0000 0.5000 0.0000; neighbours 6 O at 2.09–2.12 Å
Bi ×1 at 0.5000 0.0000 0.5000; neighbours 6 O at 2.31–2.35 Å
O ×2 at 0.1964 0.2211 0.9432; neighbours 1 Bi at 2.12 Å, 1 Ce at 2.31 Å, 3 Sr at 2.60–3.08 Å
O ×2 at 0.2991 0.6856 0.5558; neighbours 1 Ce at 2.17 Å, 1 Bi at 2.31 Å, 3 Sr at 2.44–3.00 Å
O ×2 at 0.2790 0.7004 0.9431; neighbours 1 Bi at 2.12 Å, 1 Ce at 2.31 Å, 3 Sr at 2.57–3.12 Å
O ×2 at 0.1820 0.2026 0.5552; neighbours 1 Ce at 2.17 Å, 1 Bi at 2.31 Å, 3 Sr at 2.46–2.98 Å
O ×2 at 0.3947 0.9575 0.2360; neighbours 1 Ce at 2.11 Å, 1 Bi at 2.35 Å, 2 Sr at 2.49–2.59 Å
O ×2 at 0.1059 0.4611 0.2327; neighbours 1 Bi at 2.09 Å, 1 Ce at 2.37 Å, 2 Sr at 2.52–2.62 Å
Volume 154.8 Å³ per formula unit, formation energy -2630 kJ/mol

CoNi2S4
Space group Fdd2 (No. 43), 56 atoms in the conventional cell
Cell: a = 10.047 Å, b = 11.679 Å, c = 6.794 Å
Co ×8 at 0.2500 0.2500 0.7272; neighbours 6 S at 2.20–2.42 Å
Ni ×16 at 0.5239 0.2429 0.7540; neighbours 6 S at 2.23–2.47 Å
S ×16 at 0.1397 0.0787 0.2676; neighbours 1 Co at 2.20 Å, 3 Ni at 2.23–2.26 Å
S ×16 at 0.1229 0.0876 0.7431; neighbours 2 Co at 2.29–2.42 Å, 3 Ni at 2.33–2.47 Å
Volume 99.7 Å³ per formula unit, formation energy -298 kJ/mol

BaCuSmFeO5
Space group P4mm (No. 99), 9 atoms in the conventional cell
Cell: a = 3.883 Å, c = 7.706 Å
Ba ×1 at 0.5000 0.5000 0.7338; neighbours 12 O at 2.76–3.28 Å
Sm ×1 at 0.5000 0.5000 0.2038; neighbours 8 O at 2.42 Å
Fe ×1 at 0.0000 0.0000 0.4551; neighbours 5 O at 1.83–2.00 Å
Cu ×1 at 0.0000 0.0000 0.9892; neighbours 5 O at 1.95–2.28 Å
O ×2 at 0.5000 0.0000 0.3913; neighbours 2 Fe at 2.00 Å, 2 Sm at 2.42 Å, 2 Ba at 3.28 Å
O ×2 at 0.5000 0.0000 0.0152; neighbours 2 Cu at 1.95 Å, 2 Sm at 2.43 Å, 2 Ba at 2.91 Å
O ×1 at 0.0000 0.0000 0.6929; neighbours 1 Fe at 1.83 Å, 1 Cu at 2.28 Å, 4 Ba at 2.76 Å
Volume 116.2 Å³ per formula unit, formation energy -2140 kJ/mol
Same arrangement of atoms: BaCuYVO5, BaCuTmFeO5, BaCoCuYO5, BaCuLuFeO5

---

Crystal structure (±0.03 eV/atom)

### Li2CrO3
Space group P2_1/c (No. 14), 24 atoms in the conventional cell
Cell: a = 4.845 Å, b = 4.876 Å, c = 9.527 Å, β = 119.08 °
Li ×4 at 0.1635 0.9929 0.4281; neighbours 6 O at 2.03–2.13 Å
Li ×4 at 0.4973 0.5087 0.7633; neighbours 6 O at 2.07–2.19 Å
Cr ×4 at 0.1695 0.4924 0.4073; neighbours 6 O at 1.82–1.98 Å
O ×4 at 0.8564 0.2408 0.2469; neighbours 2 Cr at 1.86–1.97 Å, 4 Li at 2.04–2.19 Å
O ×4 at 0.4933 0.2222 0.9254; neighbours 2 Cr at 1.82–1.98 Å, 4 Li at 2.05–2.13 Å
O ×4 at 0.1479 0.2890 0.5740; neighbours 2 Cr at 1.92–1.95 Å, 4 Li at 2.03–2.15 Å
Volume 49.2 Å³ per formula unit, formation energy -2.157 eV/atom

---

Polymorphs of Li2CrO4 (±5 kJ/mol)

A) P1, 87.3 Å³ per formula unit, energy above the lowest 23.3 kJ/mol
   Li: 4 O at 1.90–2.06 Å
   Cr: 4 O at 1.62–1.68 Å
   O: 1 Cr at 1.62–1.68 Å, 1 to 3 Li at 1.90–2.06 Å

B) P-1, 88.7 Å³ per formula unit, energy above the lowest 23.7 kJ/mol
   Li: 4 to 5 O at 1.93–2.26 Å
   Cr: 4 O at 1.62–1.68 Å
   O: 1 Cr at 1.62–1.68 Å, 1 to 3 Li at 1.93–2.26 Å

C) Pmn2_1, 87.1 Å³ per formula unit, energy above the lowest 13.5 kJ/mol
   Li: 4 O at 1.94–1.97 Å
   Cr: 4 O at 1.65 Å
   O: 1 Cr at 1.65 Å, 2 Li at 1.94–1.97 Å

D) R-3, 86.9 Å³ per formula unit, energy above the lowest 0.0 kJ/mol
   Li: 4 O at 1.93–1.97 Å
   Cr: 4 O at 1.65 Å
   O: 1 Cr at 1.65 Å, 2 Li at 1.93–1.97 Å

E) Pc, 85.5 Å³ per formula unit, energy above the lowest 46.6 kJ/mol
   Li: 4 O at 1.86–2.15 Å
   Cr: 4 O at 1.60–1.71 Å
   O: 1 Cr at 1.60–1.71 Å, 0 to 3 Li at 1.86–2.15 Å